## Crystal structures of Ba2MgCoWO6 (computed, from a machine-learned potential, ±7 kJ/mol)

A) Cm, 158.2 Å³ per formula unit, energy above the lowest 0.0 kJ/mol; a = 10.105 Å, b = 5.834 Å, c = 6.349 Å, β = 122.3 °
   Ba: 12 O at 2.75–3.62 Å
   Mg: 3 O at 1.91 Å
   Co: 3 O at 1.84–1.87 Å
   W: 6 O at 1.90–1.99 Å
   O: 0 to 1 Co at 1.84–1.87 Å, 1 W at 1.90–1.99 Å, 4 Ba at 2.75–3.62 Å, 0 to 1 Mg at 1.91 Å
B) P-1, 160.2 Å³ per formula unit, energy above the lowest 19.1 kJ/mol; a = 5.317 Å, b = 5.666 Å, c = 6.218 Å, α = 63.8 °, β = 73.8 °, γ = 88.8 °
   Ba: 10 O at 2.59–3.57 Å
   Mg: 6 O at 1.98–2.28 Å
   Co: 4 O at 1.96–2.28 Å
   W: 6 O at 1.90–2.05 Å
   O: 1 Mg at 1.98–2.28 Å, 1 W at 1.90–2.05 Å, 0 to 1 Co at 1.96–2.28 Å, 3 to 4 Ba at 2.59–3.57 Å

* * *

## Crystal structures of Ba2MgCrMoO6 (±1.7 kcal/mol)

a) Imm2, 157.1 Å³ per formula unit, relative energy 3.4 kcal/mol; a = 5.597 Å, b = 5.706 Å, c = 9.839 Å
   Ba: 12 O at 2.77–3.63 Å
   Mg: 4 O at 1.95 Å
   Cr: 5 O at 1.95 Å
   Mo: 6 O at 1.99–2.69 Å
   O: 0 to 1 Mg at 1.95 Å, 0 to 1 Cr at 1.95 Å, 1 Mo at 1.99–2.69 Å, 4 Ba at 2.77–3.63 Å

b) P1, 167.5 Å³ per formula unit, relative energy 1.7 kcal/mol; a = 5.816 Å, b = 5.892 Å, c = 6.542 Å, α = 63.6 °, β = 63.8 °, γ = 60.5 °
   Ba: 9 to 10 O at 2.63–3.61 Å
   Mg: 3 O at 1.90 Å
   Cr: 6 O at 1.92–2.20 Å
   Mo: 3 O at 1.79–1.86 Å
   O: 0 to 1 Mo at 1.79–1.86 Å, 1 Cr at 1.92–2.20 Å, 3 to 4 Ba at 2.63–3.61 Å, 0 to 1 Mg at 1.90 Å

c) Cm, 164.1 Å³ per formula unit, relative energy 0.0 kcal/mol; a = 10.076 Å, b = 5.832 Å, c = 6.549 Å, β = 121.5 °
   Ba: 9 to 10 O at 2.71–3.63 Å
   Mg: 3 O at 1.90 Å
   Cr: 3 O at 1.79 Å
   Mo: 6 O at 1.95–2.15 Å
   O: 0 to 1 Cr at 1.79 Å, 1 Mo at 1.95–2.15 Å, 3 to 4 Ba at 2.71–3.63 Å, 0 to 1 Mg at 1.90 Å

* * *

## Crystal structures of Ba2MgCu2LaTaO8 (±2 kcal/mol)

1) P4/mmm, 219.1 Å³ per formula unit, energy above the lowest 92.5 kcal/mol
   Ba: 8 O at 2.71–3.16 Å
   La: 8 O at 2.57 Å
   Mg: 4 O at 2.02 Å
   Ta: 6 O at 1.95–2.02 Å
   Cu: 4 O at 2.02 Å
   O: 0 to 2 Ta at 1.95–2.02 Å, 0 to 4 Ba at 2.71–3.16 Å, 0 to 2 Cu at 2.02 Å, 0 to 2 La at 2.57 Å, 0 to 2 Mg at 2.02 Å
2) Pm, 240.0 Å³ per formula unit, energy above the lowest 0.0 kcal/mol
   Ba: 8 O at 2.57–3.58 Å
   La: 7 O at 2.43–2.78 Å
   Mg: 5 O at 2.01–2.20 Å
   Ta: 5 O at 1.80–1.98 Å
   Cu: 2 to 3 O at 1.81–2.26 Å
   O: 0 to 1 Cu at 1.81–2.26 Å, 0 to 2 Ta at 1.80–1.98 Å, 2 Ba at 2.57–3.58 Å, 0 to 2 Mg at 2.01–2.20 Å, 0 to 2 La at 2.43–2.78 Å